Crystal structure (calculated, from a machine-learned potential, ±5 kJ/mol per atom)

### NiTiH
Space group Cmcm (No. 63), 12 atoms in the conventional cell
Cell: a = 2.988 Å, b = 9.496 Å, c = 4.049 Å
Ti ×4 at 0.0000 0.6475 0.7500; neighbours 4 H at 2.08 Å, 7 Ni at 2.59–2.64 Å
Ni ×4 at 0.0000 0.9251 0.7500; neighbours 2 H at 1.91 Å, 7 Ti at 2.59–2.64 Å
H ×4 at 0.5000 0.8004 0.7500; neighbours 2 Ni at 1.91 Å, 4 Ti at 2.08 Å
Volume 28.7 Å³ per formula unit, formation energy -101 kJ/mol